## Crystal structures of NaBaLaWO6 (computed, ±6 kJ/mol)

a) Pnnn, 148.9 Å³ per formula unit, relative energy 0.0 kJ/mol
   Ba: 12 O at 2.66–3.51 Å
   Na: 4 O at 2.49–2.53 Å
   La: 6 O at 2.35–2.40 Å
   W: 6 O at 1.92 Å
   O: 1 W at 1.92 Å, 1 La at 2.35–2.40 Å, 0 to 1 Na at 2.49–2.53 Å, 2 Ba at 2.66–3.51 Å
b) F-43m, 155.0 Å³ per formula unit, relative energy 36.5 kJ/mol
   Ba: 12 O at 3.02 Å
   Na: 12 O at 3.02 Å
   La: 6 O at 2.35 Å
   W: 6 O at 1.92 Å
   O: 1 W at 1.92 Å, 1 La at 2.35 Å, 2 Na at 3.02 Å, 2 Ba at 3.02 Å

## Crystal structures of NaBaMg6 (±7 meV/atom)

a) Amm2, 230.8 Å³ per formula unit, energy above the lowest 0 meV/atom
   Ba: 2 Na at 3.32 Å, 10 Mg at 3.50–3.92 Å, 2 Ba at 5.24 Å
   Na: 2 Ba at 3.32 Å, 8 Mg at 3.36–3.45 Å
   Mg: 8 Mg at 3.13–3.42 Å, 1 Na at 3.42 Å, 2 Ba at 3.60–3.92 Å
   Mg: 5 Mg at 3.07–3.37 Å, 2 Na at 3.36 Å, 2 Ba at 3.59 Å
   Mg: 6 Mg at 3.33–3.42 Å, 2 Na at 3.45 Å
   Mg: 8 Mg at 3.07–3.33 Å, 2 Ba at 3.50 Å
b) Amm2, 231.5 Å³ per formula unit, energy above the lowest 1 meV/atom
   Ba: 2 Na at 3.42 Å, 10 Mg at 3.48–3.75 Å, 2 Ba at 5.27 Å
   Na: 8 Mg at 3.21–3.47 Å, 2 Ba at 3.42 Å
   Mg: 7 Mg at 3.19–3.39 Å, 1 Na at 3.21 Å, 2 Ba at 3.52 Å
   Mg: 4 Mg at 3.39–3.44 Å, 2 Na at 3.47 Å
   Mg: 4 Mg at 3.04–3.19 Å, 2 Na at 3.35 Å, 2 Ba at 3.62–3.75 Å
   Mg: 8 Mg at 3.10–3.44 Å, 2 Ba at 3.48 Å

## Crystal structures of NaBaNdWO6

1) Pnnn, 144.8 Å³ per formula unit, energy above the lowest 0 meV/atom
   Ba: 12 O at 2.67–3.39 Å
   Na: 4 O at 2.54 Å
   Nd: 6 O at 2.30–2.34 Å
   W: 6 O at 1.92 Å
   O: 1 W at 1.92 Å, 1 Nd at 2.30–2.34 Å, 0 to 1 Na at 2.54 Å, 2 Ba at 2.67–3.39 Å
2) F-43m, 149.1 Å³ per formula unit, energy above the lowest 23 meV/atom
   Ba: 12 O at 2.98 Å
   Na: 12 O at 2.98 Å
   Nd: 6 O at 2.29 Å
   W: 6 O at 1.92 Å
   O: 1 W at 1.92 Å, 1 Nd at 2.29 Å, 2 Ba at 2.98 Å, 2 Na at 2.98 Å